Relaxed crystal structure (calculated, ±3 kJ/mol per atom)

### Sr8Ga16S31
Space group P1 (No. 1), 55 atoms in the conventional cell
Cell: a = 11.811 Å, b = 11.901 Å, c = 11.999 Å, α = 105.10 °, β = 104.81 °, γ = 118.53 °
Sr ×1 at 0.1267 0.8760 0.2472; neighbours 8 S at 3.07–3.15 Å
Sr ×1 at 0.6252 0.8768 0.2456; neighbours 8 S at 3.01–3.11 Å
Sr ×1 at 0.3738 0.6158 0.7484; neighbours 7 S at 3.01–3.08 Å
Sr ×1 at 0.1216 0.3727 0.2502; neighbours 8 S at 3.06–3.13 Å
Sr ×1 at 0.8768 0.6259 0.7491; neighbours 8 S at 3.06–3.11 Å
Sr ×1 at 0.6224 0.3712 0.2493; neighbours 8 S at 3.03–3.13 Å
Sr ×1 at 0.3771 0.1323 0.7525; neighbours 7 S at 3.01–3.08 Å
Sr ×1 at 0.8736 0.1242 0.7523; neighbours 8 S at 3.06–3.10 Å
Ga ×1 at 0.3782 0.9686 0.9938; neighbours 3 S at 2.30–2.34 Å
Ga ×1 at 0.3886 0.8630 0.5015; neighbours 4 S at 2.24–2.30 Å
Ga ×1 at 0.1353 0.6127 0.9979; neighbours 4 S at 2.24–2.30 Å
Ga ×1 at 0.0319 0.6411 0.5015; neighbours 4 S at 2.24–2.30 Å
Ga ×1 at 0.8580 0.8900 0.9957; neighbours 4 S at 2.25–2.31 Å
Ga ×1 at 0.8867 0.8622 0.4984; neighbours 4 S at 2.24–2.30 Å
Ga ×1 at 0.5306 0.6390 0.4992; neighbours 4 S at 2.24–2.30 Å
Ga ×1 at 0.6406 0.5332 0.0008; neighbours 4 S at 2.24–2.30 Å
Ga ×1 at 0.3598 0.4679 0.0015; neighbours 4 S at 2.24–2.30 Å
Ga ×1 at 0.4693 0.3615 0.5006; neighbours 4 S at 2.24–2.29 Å
Ga ×1 at 0.1099 0.1350 0.4993; neighbours 4 S at 2.24–2.30 Å
Ga ×1 at 0.1380 0.1073 0.9983; neighbours 4 S at 2.25–2.31 Å
Ga ×1 at 0.9696 0.3629 0.5023; neighbours 4 S at 2.24–2.31 Å
Ga ×1 at 0.8634 0.3865 1.0000; neighbours 4 S at 2.24–2.30 Å
Ga ×1 at 0.6109 0.1360 0.5010; neighbours 4 S at 2.24–2.32 Å
Ga ×1 at 0.6134 0.0257 0.9924; neighbours 3 S at 2.30–2.35 Å
S ×1 at 0.1651 0.8170 0.9951; neighbours 2 Ga at 2.29 Å, 2 Sr at 3.07–3.12 Å
S ×1 at 0.4172 0.9155 0.3367; neighbours 2 Ga at 2.28–2.30 Å, 2 Sr at 3.08–3.10 Å
S ×1 at 0.1888 0.8478 0.5063; neighbours 2 Ga at 2.24–2.30 Å, 2 Sr at 3.06–3.15 Å
S ×1 at 0.0837 0.5834 0.1647; neighbours 2 Ga at 2.30 Å, 2 Sr at 3.10 Å
S ×1 at 0.6834 0.8429 0.4972; neighbours 2 Ga at 2.24–2.30 Å, 2 Sr at 3.10 Å
S ×1 at 0.9172 0.9167 0.3332; neighbours 2 Ga at 2.29 Å, 2 Sr at 3.09 Å
S ×1 at 0.3478 0.6598 0.5045; neighbours 2 Ga at 2.24–2.30 Å, 2 Sr at 3.07–3.13 Å
S ×1 at 0.0890 0.5879 0.6694; neighbours 2 Ga at 2.30 Å, 2 Sr at 3.08 Å
S ×1 at 0.8429 0.6897 0.9977; neighbours 2 Ga at 2.24–2.31 Å, 2 Sr at 3.06 Å
S ×1 at 0.6492 0.8475 0.9903; neighbours 2 Ga at 2.25–2.35 Å, 2 Sr at 3.01–3.09 Å
S ×1 at 0.9175 0.9168 0.8319; neighbours 2 Ga at 2.29 Å, 2 Sr at 3.08–3.09 Å
S ×1 at 0.5842 0.5846 0.1670; neighbours 2 Ga at 2.29 Å, 2 Sr at 3.11–3.13 Å
S ×1 at 0.3395 0.6490 0.9973; neighbours 2 Ga at 2.24–2.29 Å, 2 Sr at 3.07–3.09 Å
S ×1 at 0.5849 0.5846 0.6660; neighbours 2 Ga at 2.29 Å, 2 Sr at 3.05–3.08 Å
S ×1 at 0.1515 0.3396 0.4997; neighbours 2 Ga at 2.24–2.30 Å, 2 Sr at 3.04–3.07 Å
S ×1 at 0.8455 0.6578 0.4985; neighbours 2 Ga at 2.24–2.30 Å, 2 Sr at 3.08–3.10 Å
S ×1 at 0.4146 0.4154 0.3337; neighbours 2 Ga at 2.29 Å, 2 Sr at 3.09 Å
S ×1 at 0.6598 0.3506 0.0017; neighbours 2 Ga at 2.24–2.29 Å, 2 Sr at 3.07 Å
S ×1 at 0.4153 0.4151 0.8339; neighbours 2 Ga at 2.30 Å, 2 Sr at 3.02 Å
S ×1 at 0.0792 0.0804 0.1628; neighbours 2 Ga at 2.30 Å, 2 Sr at 3.09 Å
S ×1 at 0.3430 0.1466 0.9954; neighbours 2 Ga at 2.25–2.34 Å, 2 Sr at 3.01–3.08 Å
S ×1 at 0.1559 0.3102 0.0017; neighbours 2 Ga at 2.24–2.31 Å, 2 Sr at 3.06 Å
S ×1 at 0.9189 0.4202 0.3366; neighbours 2 Ga at 2.28–2.30 Å, 2 Sr at 3.06–3.09 Å
S ×1 at 0.6531 0.3410 0.5018; neighbours 2 Ga at 2.24–2.29 Å, 2 Sr at 3.08 Å
S ×1 at 0.0808 0.0809 0.6645; neighbours 2 Ga at 2.29 Å, 2 Sr at 3.08–3.10 Å
S ×1 at 0.3145 0.1569 0.5004; neighbours 2 Ga at 2.24–2.30 Å, 2 Sr at 3.05–3.08 Å
S ×1 at 0.5900 0.0906 0.1834; neighbours 2 Ga at 2.33–2.35 Å, 2 Sr at 3.01–3.03 Å
S ×1 at 0.9154 0.4163 0.8340; neighbours 2 Ga at 2.29 Å, 2 Sr at 3.10 Å
S ×1 at 0.8159 0.1583 0.5035; neighbours 2 Ga at 2.24–2.30 Å, 2 Sr at 3.07–3.11 Å
S ×1 at 0.5816 0.0825 0.6684; neighbours 2 Ga at 2.30–2.32 Å, 2 Sr at 3.08 Å
S ×1 at 0.8311 0.1802 0.9989; neighbours 2 Ga at 2.29 Å, 2 Sr at 3.08–3.12 Å
Volume 1278.9 Å³ per formula unit, formation energy -7386 kJ/mol